## Crystal structures of MgFe4Ti2O10 (calculated, from a machine-learned potential, ±7 meV/atom)

A) Cm, 192.1 Å³ per formula unit, energy above the lowest 38 meV/atom; a = 10.243 Å, b = 3.684 Å, c = 10.200 Å, β = 93.1 °
   Mg: 5 O at 2.01–2.23 Å
   Ti: 5 to 6 O at 1.77–2.18 Å
   Fe: 5 to 6 O at 1.88–2.59 Å
   O: 0 to 2 Ti at 1.77–2.18 Å, 1 to 3 Fe at 1.88–2.59 Å, 0 to 2 Mg at 2.01–2.23 Å
B) Cm, 191.2 Å³ per formula unit, energy above the lowest 86 meV/atom; a = 10.070 Å, b = 3.792 Å, c = 10.035 Å, β = 93.5 °
   Mg: 6 O at 1.95–2.27 Å
   Ti: 6 O at 1.80–2.52 Å
   Fe: 6 O at 1.90–2.33 Å
   O: 2 to 3 Fe at 1.90–2.33 Å, 1 to 2 Ti at 1.80–2.52 Å, 0 to 2 Mg at 1.95–2.27 Å
C) P1, 179.5 Å³ per formula unit, energy above the lowest 33 meV/atom; a = 5.087 Å, b = 5.587 Å, c = 7.685 Å, α = 110.1 °, β = 90.9 °, γ = 116.7 °
   Mg: 6 O at 2.00–2.09 Å
   Ti: 6 O at 1.79–2.77 Å
   Fe: 5 to 6 O at 1.89–2.46 Å
   O: 1 to 2 Ti at 1.79–2.77 Å, 2 to 3 Fe at 1.89–2.46 Å, 0 to 1 Mg at 2.00–2.09 Å
D) P1, 174.4 Å³ per formula unit, energy above the lowest 0 meV/atom; a = 5.044 Å, b = 5.555 Å, c = 7.487 Å, α = 109.0 °, β = 90.0 °, γ = 116.8 °
   Mg: 6 O at 1.98–2.27 Å
   Ti: 6 O at 1.84–2.34 Å, 1 to 2 Fe at 2.76–2.81 Å
   Fe: 6 O at 1.92–2.31 Å, 0 to 2 Ti at 2.76–2.81 Å
   O: 1 to 2 Ti at 1.84–2.34 Å, 2 to 3 Fe at 1.92–2.31 Å, 0 to 1 Mg at 1.98–2.27 Å
E) P1, 191.3 Å³ per formula unit, energy above the lowest 39 meV/atom; a = 3.705 Å, b = 5.395 Å, c = 10.192 Å, α = 92.3 °, β = 90.3 °, γ = 109.9 °
   Mg: 5 O at 2.00–2.08 Å
   Ti: 6 O at 1.80–2.24 Å
   Fe: 5 to 6 O at 1.88–2.33 Å
   O: 1 to 3 Fe at 1.88–2.33 Å, 1 to 2 Ti at 1.80–2.24 Å, 0 to 2 Mg at 2.00–2.08 Å
F) Cm, 199.1 Å³ per formula unit, energy above the lowest 63 meV/atom; a = 10.280 Å, b = 3.608 Å, c = 10.894 Å, β = 99.9 °
   Mg: 6 O at 1.96–2.34 Å
   Ti: 5 to 6 O at 1.80–2.23 Å
   Fe: 5 to 6 O at 1.87–2.31 Å
   O: 0 to 2 Ti at 1.80–2.23 Å, 1 to 3 Fe at 1.87–2.31 Å, 0 to 2 Mg at 1.96–2.34 Å